# Relaxed crystal structure (computed, ±3 kJ/mol per atom)

K2LiMn2O4
Space group Pm (No. 6), 9 atoms in the conventional cell
Cell: a = 6.663 Å, b = 2.881 Å, c = 6.898 Å, β = 110.52 °
K ×1 at 0.0069 0.0000 0.5015; neighbours 6 O at 2.67–3.36 Å
K ×1 at 0.5046 0.5000 0.9939; neighbours 6 O at 2.65–2.90 Å
Li ×1 at 0.3092 0.5000 0.2815; neighbours 4 O at 1.91–2.10 Å
Mn ×1 at 0.5529 0.0000 0.5605; neighbours 5 O at 1.94–2.08 Å
Mn ×1 at 0.9765 0.5000 0.9702; neighbours 4 O at 1.91–1.96 Å
O ×1 at 0.3648 0.5000 0.5843; neighbours 2 Mn at 1.95 Å, 1 Li at 1.99 Å, 3 K at 2.65–2.67 Å
O ×1 at 0.1790 0.0000 0.0982; neighbours 2 Li at 1.91 Å, 2 Mn at 1.96 Å, 3 K at 2.90–3.36 Å
O ×1 at 0.6445 0.5000 0.4216; neighbours 2 Mn at 1.94 Å, 1 Li at 2.10 Å, 3 K at 2.70–2.77 Å
O ×1 at 0.7815 0.0000 0.8582; neighbours 3 Mn at 1.91–2.08 Å, 3 K at 2.75–3.30 Å
Volume 124.0 Å³ per formula unit, formation energy -1575 kJ/mol

* * *

# KMg6Mn polymorphs (±7 meV/atom)

a) Cmmm, 200.7 Å³ per formula unit, energy above the lowest 0 meV/atom; a = 15.674 Å, b = 15.763 Å, c = 3.249 Å
   K (0.500, 0.751, 0.500): 2 K at 3.25 Å, 12 Mg at 3.62–3.95 Å
   Mg (0.000, 0.000, 0.500): 10 Mg at 3.25 Å, 2 K at 3.95 Å
   Mg (0.250, 0.250, 0.500): 10 Mg at 3.25 Å, 2 K at 3.92 Å
   Mg (0.355, 0.605, 0.000): 2 Mn at 2.83 Å, 8 Mg at 3.25–3.30 Å, 2 K at 3.62 Å
   Mg (0.646, 0.896, 0.000): 2 Mn at 2.84 Å, 8 Mg at 3.25–3.28 Å, 2 K at 3.62 Å
   Mg (0.500, 0.000, 0.500): 10 Mg at 3.25 Å, 2 K at 3.93 Å
   Mn (0.249, 0.000, 0.500): 8 Mg at 2.83 Å, 2 Mn at 3.25 Å
b) Amm2, 202.8 Å³ per formula unit, energy above the lowest 100 meV/atom; a = 5.203 Å, b = 6.682 Å, c = 11.667 Å
   K (0.000, 0.500, 0.167): 10 Mg at 3.31–3.42 Å, 2 Mn at 3.40 Å
   Mg (0.500, 0.769, 0.075): 1 Mn at 3.01 Å, 7 Mg at 3.09–3.38 Å, 2 K at 3.34 Å
   Mg (0.500, 0.000, 0.333): 10 Mg at 3.25–3.38 Å, 2 Mn at 3.35 Å
   Mg (0.000, 0.262, 0.415): 2 Mn at 3.13 Å, 8 Mg at 3.19–3.50 Å, 2 K at 3.31–3.42 Å
   Mg (0.000, 0.000, 0.166): 10 Mg at 3.21–3.40 Å, 2 K at 3.34 Å
   Mn (0.500, 0.500, 0.354): 8 Mg at 3.01–3.35 Å, 2 K at 3.40 Å